## Relaxed crystal structures (computed, machine-learned potential, ±0.03 eV per atom)

### TaCNCl2O2
Space group Fd-3m (No. 227), 336 atoms in the conventional cell, origin choice 2
Cell: a = 19.350 Å
Ta ×48 at 0.1250 0.6250 0.2351
C ×48 at 0.1250 0.6250 0.3476
N ×48 at 0.6250 0.1250 0.4078
Cl ×96 at 0.1238 0.5010 0.2490
O ×96 at 0.6682 0.0292 0.5292
Volume 150.9 Å³ per formula unit, formation energy -0.65 eV per formula unit

### CP3N4Cl7
Space group P2_1/c (No. 14), 60 atoms in the conventional cell
Cell: a = 10.510 Å, b = 12.643 Å, c = 10.280 Å, β = 110.95 °
P ×4 at 0.2401 0.6502 0.2261
P ×4 at 0.7402 0.6063 0.0753
P ×4 at 0.9755 0.7081 0.0451
C ×4 at 0.3506 0.4775 0.1674
N ×4 at 0.8930 0.8630 0.6113
N ×4 at 0.3607 0.0977 0.5844
N ×4 at 0.1274 0.7709 0.6391
N ×4 at 0.7373 0.0551 0.3649
Cl ×4 at 0.8018 0.0943 0.1110
Cl ×4 at 0.9637 0.6487 0.8609
Cl ×4 at 0.5928 0.2645 0.6860
Cl ×4 at 0.7376 0.4760 0.1821
Cl ×4 at 0.5276 0.9668 0.1639
Cl ×4 at 0.3527 0.2129 0.3476
Cl ×4 at 0.8916 0.8514 0.9950
Volume 318.9 Å³ per formula unit, formation energy -7.56 eV per formula unit

### CPN2Cl3
Space group P2_1/c (No. 14), 84 atoms in the conventional cell
Cell: a = 15.450 Å, b = 9.969 Å, c = 11.023 Å, β = 100.60 °
P ×4 at 0.5768 0.3384 0.3435
P ×4 at 0.8505 0.1963 0.4944
P ×4 at 0.2075 0.3726 0.6103
C ×4 at 0.3420 0.0374 0.2507
C ×4 at 0.3035 0.8373 0.6568
C ×4 at 0.8829 0.4441 0.5329
N ×4 at 0.1696 0.5157 0.5672
N ×4 at 0.2757 0.3787 0.7391
N ×4 at 0.3673 0.9704 0.1620
N ×4 at 0.7506 0.2828 0.9347
N ×4 at 0.8966 0.3211 0.5722
N ×4 at 0.3842 0.7990 0.7006
Cl ×4 at 0.5581 0.1704 0.0159
Cl ×4 at 0.2705 0.9766 0.7340
Cl ×4 at 0.8855 0.7519 0.3559
Cl ×4 at 0.9273 0.1448 0.3755
Cl ×4 at 0.0534 0.0620 0.8712
Cl ×4 at 0.3997 0.0233 0.4029
Cl ×4 at 0.1380 0.5461 0.8857
Cl ×4 at 0.4560 0.3462 0.2441
Cl ×4 at 0.2591 0.2200 0.9804
Volume 139.1 Å³ per formula unit, formation energy -2.07 eV per formula unit

## Relaxed crystal structures (±3 kJ/mol per atom)

CSbP3N3Cl15
Space group P-1 (No. 2), 46 atoms in the conventional cell
Cell: a = 8.912 Å, b = 10.147 Å, c = 12.918 Å, α = 84.84 °, β = 88.39 °, γ = 76.36 °
Sb ×2 at 0.3150 0.2514 0.3089; neighbours 6 Cl at 2.36–2.39 Å
P ×2 at 0.8680 0.2166 0.6485; neighbours 1 N at 1.56 Å, 3 Cl at 1.95–1.98 Å
P ×2 at 0.6011 0.7040 0.2161; neighbours 1 N at 1.57 Å, 3 Cl at 1.96 Å
P ×2 at 0.2137 0.7964 0.0018; neighbours 1 N at 1.57 Å, 3 Cl at 1.96 Å
C ×2 at 0.3085 0.7618 0.1876; neighbours 3 N at 1.33 Å
N ×2 at 0.1870 0.7903 0.1228; neighbours 1 C at 1.35 Å, 1 P at 1.57 Å
N ×2 at 0.7111 0.2426 0.7095; neighbours 1 C at 1.33 Å, 1 P at 1.56 Å
N ×2 at 0.4524 0.7380 0.1473; neighbours 1 C at 1.35 Å, 1 P at 1.57 Å
Cl ×2 at 0.9589 0.6873 0.6974; neighbours 1 Sb at 2.37 Å
Cl ×2 at 0.9896 0.1626 0.0642; neighbours 1 P at 1.96 Å
Cl ×2 at 0.3065 0.0730 0.4374; neighbours 1 Sb at 2.36 Å
Cl ×2 at 0.3220 0.3971 0.4402; neighbours 1 Sb at 2.36 Å
Cl ×2 at 0.3171 0.4301 0.1781; neighbours 1 Sb at 2.37 Å
Cl ×2 at 0.9902 0.3532 0.6583; neighbours 1 P at 1.97 Å
Cl ×2 at 0.3285 0.6271 0.9454; neighbours 1 P at 1.97 Å
Cl ×2 at 0.2244 0.3091 0.8826; neighbours 1 P at 1.97 Å
Cl ×2 at 0.6402 0.5280 0.3006; neighbours 1 P at 1.97 Å
Cl ×2 at 0.3159 0.9390 0.9423; neighbours 1 P at 1.97 Å
Cl ×2 at 0.8169 0.2237 0.5018; neighbours 1 P at 1.95 Å
Cl ×2 at 0.9874 0.9614 0.3174; neighbours 1 P at 1.98 Å
Cl ×2 at 0.3182 0.0999 0.1773; neighbours 1 Sb at 2.39 Å
Cl ×2 at 0.4097 0.8101 0.6924; neighbours 1 Sb at 2.38 Å
Cl ×2 at 0.6205 0.8397 0.3108; neighbours 1 P at 1.96 Å
Volume 565.4 Å³ per formula unit, formation energy -1486 kJ/mol

C6P2TeN2Cl2
Space group P2_1/c (No. 14), 52 atoms in the conventional cell
Cell: a = 12.514 Å, b = 6.171 Å, c = 13.418 Å, β = 107.59 °
Te ×4 at 0.1552 0.5209 0.4767; neighbours 1 N at 1.99 Å, 1 C at 2.09 Å, 2 Cl at 2.49 Å
P ×4 at 0.3725 0.3240 0.4673; neighbours 2 N at 1.58–1.65 Å
P ×4 at 0.3176 0.5517 0.2697; neighbours 1 N at 1.55 Å, 3 C at 1.76 Å
C ×4 at 0.4240 0.5255 0.2080; neighbours 2 C at 1.31–1.48 Å, 1 P at 1.77 Å
C ×4 at 0.5612 0.2081 0.2180; neighbours 2 C at 1.31–1.48 Å, 1 P at 1.76 Å
C ×4 at 0.4954 0.3772 0.1995; neighbours 2 C at 1.31 Å
C ×4 at 0.1981 0.6926 0.1942; neighbours 2 C at 1.33–1.43 Å, 1 P at 1.76 Å
C ×4 at 0.0837 0.7512 0.1765; neighbours 2 C at 1.43 Å
C ×4 at 0.1495 0.8132 0.1110; neighbours 2 C at 1.33–1.43 Å, 1 Te at 2.09 Å
N ×4 at 0.3069 0.3975 0.5455; neighbours 1 P at 1.58 Å, 1 Te at 1.99 Å
N ×4 at 0.2933 0.3898 0.3485; neighbours 2 P at 1.55–1.65 Å
Cl ×4 at 0.0824 0.2335 0.5693; neighbours 1 Te at 2.49 Å
Cl ×4 at 0.2435 0.8617 0.4375; neighbours 1 Te at 2.50 Å
Volume 246.9 Å³ per formula unit, formation energy 1007 kJ/mol